# Numbers of S neighbours of Ho, 244 sites with S alone (calculated)

{"neighbours": "6", "share": "50%"}
{"neighbours": "8", "share": "34%"}
{"neighbours": "7", "share": "15%"}
{"neighbours": "other", "share": "2%"}